Relaxed crystal structure (computed, from a machine-learned potential, ±0.03 eV/atom)

### SrCa7Mn6Al2O21
Space group C2 (No. 5), 74 atoms in the conventional cell
Cell: a = 10.260 Å, b = 10.094 Å, c = 8.506 Å, β = 90.38 °
Sr ×2 at 0.5000 0.7511 0.5000; neighbours 9 O at 2.46–2.90 Å
Ca ×2 at 0.5000 0.7654 0.0000; neighbours 6 O at 2.33–2.55 Å
Ca ×4 at 0.2653 0.9940 0.4625; neighbours 8 O at 2.29–3.00 Å
Ca ×4 at 0.2456 0.0139 0.0656; neighbours 8 O at 2.24–2.72 Å
Ca ×2 at 0.5000 0.2469 0.5000; neighbours 9 O at 2.25–3.14 Å
Ca ×2 at 0.5000 0.2387 0.0000; neighbours 8 O at 2.24–2.79 Å
Mn ×4 at 0.7511 0.2312 0.1929; neighbours 6 O at 1.80–2.07 Å
Mn ×4 at 0.2330 0.7782 0.7415; neighbours 5 O at 1.79–2.34 Å
Mn ×4 at 0.5197 0.0121 0.2708; neighbours 5 O at 1.83–2.08 Å
Al ×4 at 0.9945 0.9965 0.2522; neighbours 4 O at 1.76–1.80 Å
O ×4 at 0.7331 0.2031 0.4005; neighbours 1 Mn at 1.80 Å, 3 Ca at 2.41–3.00 Å, 1 Sr at 2.90 Å
O ×4 at 0.2667 0.7824 0.9628; neighbours 2 Mn at 1.91–2.03 Å, 4 Ca at 2.42–2.79 Å
O ×2 at 0.5000 0.0212 0.5000; neighbours 2 Mn at 1.96 Å, 3 Ca at 2.28–2.44 Å, 1 Sr at 2.73 Å
O ×4 at 0.1186 0.1075 0.3087; neighbours 1 Al at 1.76 Å, 2 Ca at 2.29–2.63 Å, 1 Mn at 2.34 Å, 1 Sr at 2.50 Å
O ×4 at 0.1098 0.1004 0.8626; neighbours 1 Al at 1.78 Å, 1 Mn at 2.00 Å, 2 Ca at 2.33–2.38 Å
O ×4 at 0.3767 0.8705 0.2274; neighbours 2 Mn at 1.93–2.08 Å, 3 Ca at 2.40–2.63 Å, 1 Sr at 2.90 Å
O ×4 at 0.3634 0.8825 0.6778; neighbours 2 Mn at 1.79–1.83 Å, 1 Ca at 2.37 Å, 1 Sr at 2.46 Å
O ×4 at 0.8877 0.9051 0.3715; neighbours 1 Al at 1.76 Å, 1 Mn at 2.02 Å, 2 Ca at 2.25–2.30 Å
O ×4 at 0.3993 0.3675 0.8174; neighbours 1 Al at 1.80 Å, 1 Mn at 2.07 Å, 3 Ca at 2.27–3.14 Å
O ×4 at 0.6287 0.0946 0.1269; neighbours 2 Mn at 1.86–1.95 Å, 2 Ca at 2.24 Å
O ×4 at 0.6088 0.1432 0.7543; neighbours 2 Mn at 1.87 Å, 4 Ca at 2.50–2.71 Å
Volume 440.4 Å³ per formula unit, formation energy -2.704 eV/atom